## Crystal structures (calculated, from a machine-learned potential, ±3 kJ/mol per atom)

CoNi2V3P6O24
Space group R3 (No. 146), 108 atoms in the conventional cell
Cell: a = 8.471 Å, c = 20.080 Å
V ×3 at 0.0000 0.0000 0.3555; neighbours 6 O at 1.83–1.96 Å
V ×3 at 0.0000 0.0000 0.1420; neighbours 6 O at 1.85–1.98 Å
V ×3 at 0.0000 0.0000 0.6441; neighbours 6 O at 1.84–2.01 Å
Co ×3 at 0.0000 0.0000 0.8593; neighbours 6 O at 1.96–2.09 Å
Ni ×3 at 0.0000 0.0000 0.9988; neighbours 6 O at 2.08–2.10 Å
Ni ×3 at 0.0000 0.0000 0.4982; neighbours 6 O at 2.12–2.13 Å
P ×9 at 0.3347 0.9631 0.4180; neighbours 4 O at 1.47–1.55 Å
P ×9 at 0.9586 0.6284 0.5834; neighbours 4 O at 1.51–1.55 Å
O ×9 at 0.1911 0.0014 0.6882; neighbours 1 P at 1.55 Å, 1 V at 1.84 Å
O ×9 at 0.5064 0.1531 0.4081; neighbours 1 P at 1.55 Å, 1 V at 1.98 Å, 1 Ni at 2.10 Å
O ×9 at 0.3327 0.8718 0.4807; neighbours 1 P at 1.47 Å, 1 Co at 1.96 Å
O ×9 at 0.1691 0.9945 0.4205; neighbours 1 P at 1.55 Å, 1 V at 1.96 Å, 1 Ni at 2.13 Å
O ×9 at 0.8587 0.5237 0.5202; neighbours 1 P at 1.54 Å, 1 V at 1.85 Å
O ×9 at 0.1389 0.6394 0.5964; neighbours 1 P at 1.51 Å, 1 Ni at 2.08 Å, 1 Co at 2.09 Å
O ×9 at 0.9805 0.8196 0.5748; neighbours 1 P at 1.55 Å, 1 V at 2.01 Å, 1 Ni at 2.12 Å
O ×9 at 0.0295 0.8292 0.3104; neighbours 1 P at 1.53 Å, 1 V at 1.83 Å
Volume 415.9 Å³ per formula unit, formation energy -7964 kJ/mol

CoNiSm2O6
Space group P2_1/c (No. 14), 20 atoms in the conventional cell
Cell: a = 5.253 Å, b = 5.506 Å, c = 9.131 Å, β = 125.07 °
Sm ×4 at 0.2345 0.4354 0.7498; neighbours 10 O at 2.29–3.28 Å
Co ×2 at 0.5000 0.5000 0.5000; neighbours 6 O at 1.88–1.92 Å
Ni ×2 at 0.0000 0.5000 0.0000; neighbours 6 O at 1.98–2.03 Å
O ×4 at 0.3462 0.0234 0.7564; neighbours 1 Co at 1.88 Å, 1 Ni at 1.98 Å, 4 Sm at 2.29–3.28 Å
O ×4 at 0.1598 0.1934 0.9546; neighbours 1 Co at 1.91 Å, 1 Ni at 2.03 Å, 3 Sm at 2.31–2.59 Å
O ×4 at 0.2630 0.7912 0.4528; neighbours 1 Co at 1.92 Å, 1 Ni at 2.02 Å, 3 Sm at 2.33–2.60 Å
Volume 108.1 Å³ per formula unit, formation energy -2445 kJ/mol

Co3Ni3Te2O16
Space group P1 (No. 1), 24 atoms in the conventional cell
Cell: a = 5.600 Å, b = 5.615 Å, c = 8.903 Å, α = 90.30 °, β = 90.20 °, γ = 119.87 °
Co ×1 at 0.3367 0.1681 0.2136; neighbours 6 O at 1.85–1.94 Å
Co ×1 at 0.8305 0.6608 0.2146; neighbours 6 O at 1.85–1.92 Å
Co ×1 at 0.1718 0.8311 0.7149; neighbours 6 O at 1.85–1.94 Å
Ni ×1 at 0.8314 0.1683 0.2128; neighbours 6 O at 1.85–1.92 Å
Ni ×1 at 0.1703 0.3379 0.7137; neighbours 6 O at 1.85–1.92 Å
Ni ×1 at 0.6686 0.8336 0.7133; neighbours 6 O at 1.83–2.03 Å
Te ×1 at 0.6694 0.3385 0.4900; neighbours 6 O at 1.88–2.01 Å
Te ×1 at 0.3316 0.6669 0.9921; neighbours 6 O at 1.89–2.02 Å
O ×1 at 0.3310 0.1646 0.5977; neighbours 1 Te at 1.91 Å, 1 Ni at 1.92 Å, 1 Co at 1.94 Å
O ×1 at 0.5155 0.4829 0.3388; neighbours 2 Co at 1.89 Å, 1 Te at 1.98 Å
O ×1 at 0.6647 0.3321 0.1086; neighbours 2 Co at 1.85 Å, 1 Ni at 1.85 Å
O ×1 at 0.0009 0.0011 0.3144; neighbours 2 Co at 1.87 Å, 1 Ni at 1.87 Å
O ×1 at 0.0010 0.0018 0.8131; neighbours 2 Ni at 1.84–1.87 Å, 1 Co at 1.87 Å
O ×1 at 0.8454 0.6785 0.5907; neighbours 1 Te at 1.88 Å, 1 Co at 1.93 Å, 1 Ni at 1.95 Å
O ×1 at 0.5173 0.0330 0.3367; neighbours 1 Co at 1.89 Å, 1 Ni at 1.89 Å, 1 Te at 2.01 Å
O ×1 at 0.9693 0.4838 0.3351; neighbours 1 Co at 1.87 Å, 1 Ni at 1.88 Å, 1 Te at 2.01 Å
O ×1 at 0.1565 0.8334 0.0947; neighbours 1 Te at 1.89 Å, 2 Co at 1.92–1.94 Å
O ×1 at 0.8441 0.1730 0.5916; neighbours 1 Te at 1.88 Å, 2 Ni at 1.91–1.98 Å
O ×1 at 0.0298 0.5142 0.8343; neighbours 1 Ni at 1.88 Å, 1 Co at 1.88 Å, 1 Te at 2.02 Å
O ×1 at 0.4780 0.9660 0.8458; neighbours 1 Co at 1.89 Å, 1 Te at 1.96 Å, 1 Ni at 1.97 Å
O ×1 at 0.3392 0.6670 0.6117; neighbours 2 Ni at 1.83–1.85 Å, 1 Co at 1.85 Å
O ×1 at 0.1582 0.3244 0.0957; neighbours 1 Ni at 1.91 Å, 1 Te at 1.91 Å, 1 Co at 1.94 Å
O ×1 at 0.4711 0.4984 0.8460; neighbours 2 Ni at 1.87–2.03 Å, 1 Te at 1.98 Å
O ×1 at 0.6733 0.8347 0.0962; neighbours 1 Te at 1.90 Å, 1 Ni at 1.92 Å, 1 Co at 1.92 Å
Volume 242.7 Å³ per formula unit, formation energy -2376 kJ/mol